# Crystal structures (calculated, from a machine-learned potential, ±0.05 eV per atom)

### YNi2B2
Space group C2/c (No. 15), 20 atoms in the conventional cell
Cell: a = 8.391 Å, b = 5.240 Å, c = 6.872 Å, β = 127.10 °
Y ×4 at 0.0000 0.1179 0.2500; neighbours 8 B at 2.69–3.29 Å, 10 Ni at 2.81–3.32 Å, 4 Y at 3.65–3.73 Å
Ni ×8 at 0.3722 0.0931 0.2998; neighbours 4 B at 2.02–2.07 Å, 2 Ni at 2.45–2.62 Å, 5 Y at 2.81–3.32 Å
B ×8 at 0.3301 0.8249 0.4774; neighbours 1 B at 1.74 Å, 4 Ni at 2.02–2.07 Å, 4 Y at 2.69–3.29 Å
Volume 60.3 Å³ per formula unit, formation energy −2.80 eV per formula unit

### Ti2O3
Space group C2/c (No. 15), 20 atoms in the conventional cell
Cell: a = 5.717 Å, b = 5.002 Å, c = 7.621 Å, β = 103.93 °
Ti ×8 at 0.8133 0.6185 0.3358; neighbours 6 O at 1.99–2.05 Å, 3 Ti at 2.76–2.83 Å
O ×8 at 0.8475 0.4560 0.0967; neighbours 4 Ti at 1.99–2.05 Å
O ×4 at 0.0000 0.0835 0.7500; neighbours 4 Ti at 2.02 Å
Volume 52.9 Å³ per formula unit, formation energy −15.13 eV per formula unit

### Ga2H6Te3O12
Space group R3c (No. 161), 138 atoms in the conventional cell
Cell: a = 9.364 Å, c = 19.886 Å
Ga ×6 at 0.3333 0.6667 0.5748; neighbours 6 O at 1.96 Å
Ga ×6 at 0.3333 0.6667 0.3295; neighbours 6 O at 1.92–2.03 Å
Te ×18 at 0.6112 0.7609 0.9495; neighbours 3 O at 1.87–1.89 Å
H ×18 at 0.4144 0.8522 0.2228; neighbours 1 O at 0.98 Å
H ×18 at 0.5473 0.9621 0.2780; neighbours 1 O at 0.98 Å
O ×18 at 0.4750 0.2968 0.2956; neighbours 1 Te at 1.89 Å, 1 Ga at 1.97 Å
O ×18 at 0.5098 0.1507 0.1846; neighbours 1 Te at 1.87 Å, 1 Ga at 1.96 Å
O ×18 at 0.5218 0.8244 0.8795; neighbours 1 Te at 1.87 Å, 1 Ga at 1.92 Å
O ×18 at 0.4716 0.8484 0.2633; neighbours 2 H at 0.98 Å, 1 Ga at 2.03 Å
Volume 251.7 Å³ per formula unit, formation energy −31.51 eV per formula unit
Same arrangement of atoms: Sc2H6Se3O12, Ga2H6Se3O12

### NdCr2Al20
Space group Fd-3m (No. 227), 184 atoms in the conventional cell, origin choice 2
Cell: a = 14.672 Å
Nd ×8 at 0.8750 0.3750 0.3750; neighbours 4 Cr at 3.18 Å, 12 Al at 3.21 Å
Al ×48 at 0.8750 0.8750 0.2388; neighbours 12 Al at 2.60–2.91 Å
Al ×96 at 0.6766 0.3103 0.3103; neighbours 9 Al at 2.68–2.99 Å, 2 Cr at 3.11 Å, 1 Nd at 3.21 Å
Al ×16 at 0.0000 0.7500 0.2500; neighbours 12 Al at 2.60–2.88 Å
Cr ×16 at 0.0000 0.2500 0.2500; neighbours 12 Al at 3.11 Å, 2 Nd at 3.18 Å
Volume 394.8 Å³ per formula unit, formation energy 1.14 eV per formula unit

### Na3VBAsO7
Space group P2_1/m (No. 11), 26 atoms in the conventional cell
Cell: a = 5.280 Å, b = 6.622 Å, c = 8.989 Å, β = 91.60 °
Na ×2 at 0.7652 0.2500 0.4255; neighbours 6 O at 2.27–2.96 Å
Na ×4 at 0.2464 0.0001 0.2567; neighbours 7 O at 2.23–3.02 Å
V ×2 at 0.2190 0.2500 0.8265; neighbours 6 O at 1.93–2.11 Å
B ×2 at 0.7216 0.7500 0.4377; neighbours 3 O at 1.33–1.42 Å
As ×2 at 0.7161 0.2500 0.0767; neighbours 4 O at 1.67 Å
O ×2 at 0.3252 0.2500 0.4172; neighbours 1 B at 1.33 Å, 4 Na at 2.23–2.96 Å
O ×2 at 0.9597 0.7500 0.3755; neighbours 1 B at 1.39 Å, 1 V at 2.02 Å, 3 Na at 2.27–2.50 Å
O ×2 at 0.5293 0.7500 0.3246; neighbours 1 B at 1.42 Å, 1 V at 1.93 Å, 3 Na at 2.30–2.77 Å
O ×2 at 0.4023 0.2500 0.0384; neighbours 1 As at 1.68 Å, 1 V at 2.11 Å, 2 Na at 2.71 Å
O ×2 at 0.1272 0.7500 0.0821; neighbours 1 As at 1.67 Å, 1 V at 2.03 Å, 2 Na at 2.36 Å
O ×4 at 0.7978 0.0530 0.1864; neighbours 1 As at 1.68 Å, 1 V at 2.01 Å, 3 Na at 2.46–3.02 Å
Volume 157.1 Å³ per formula unit, formation energy −28.94 eV per formula unit

### Li5Mn3O5F3
Space group P1 (No. 1), 16 atoms in the conventional cell
Cell: a = 5.678 Å, b = 5.809 Å, c = 5.980 Å, α = 118.26 °, β = 117.94 °, γ = 90.69 °
Li ×1 at 0.8772 0.1213 0.2439; neighbours 2 F at 2.08–2.14 Å, 4 O at 2.12–2.19 Å
Li ×1 at 0.8622 0.1326 0.7393; neighbours 3 O at 1.97–2.28 Å, 3 F at 2.00–2.15 Å
Li ×1 at 0.8606 0.6098 0.7358; neighbours 3 O at 1.94–2.36 Å, 3 F at 1.95–2.03 Å
Li ×1 at 0.3995 0.1472 0.2887; neighbours 5 O at 2.04–2.18 Å, 1 F at 2.30 Å
Li ×1 at 0.3783 0.6109 0.7386; neighbours 3 O at 1.97–2.30 Å, 3 F at 2.01–2.11 Å
Mn ×1 at 0.8584 0.6094 0.2164; neighbours 5 O at 1.93–2.08 Å, 1 F at 2.46 Å
Mn ×1 at 0.3749 0.6262 0.2507; neighbours 4 O at 1.91–1.93 Å, 2 F at 2.33 Å
Mn ×1 at 0.3791 0.1296 0.7482; neighbours 3 O at 2.00–2.18 Å, 3 F at 2.12 Å
O ×1 at 0.6131 0.3931 0.2391; neighbours 3 Mn at 1.93–2.18 Å, 3 Li at 2.07–2.21 Å
O ×1 at 0.1252 0.4050 0.2521; neighbours 2 Mn at 1.91–1.93 Å, 4 Li at 2.12–2.28 Å
O ×1 at 0.6294 0.8505 0.2572; neighbours 2 Mn at 1.91–1.93 Å, 4 Li at 2.15–2.30 Å
O ×1 at 0.6257 0.3773 0.7483; neighbours 4 Li at 1.94–2.04 Å, 2 Mn at 2.00–2.08 Å
O ×1 at 0.1363 0.8589 0.2673; neighbours 3 Mn at 1.93–2.14 Å, 3 Li at 2.14–2.36 Å
F ×1 at 0.6474 0.8769 0.7767; neighbours 4 Li at 1.97–2.08 Å, 2 Mn at 2.13–2.34 Å
F ×1 at 0.1303 0.8774 0.7715; neighbours 4 Li at 2.03–2.30 Å, 2 Mn at 2.12–2.46 Å
F ×1 at 0.1022 0.3738 0.7262; neighbours 4 Li at 1.95–2.14 Å, 2 Mn at 2.13–2.33 Å
Volume 146.4 Å³ per formula unit, formation energy −39.30 eV per formula unit


# Polymorphs of Mg14YB (±7 meV/atom)

1) P1, 357.9 Å³ per formula unit, energy above the lowest 0 meV/atom; a = 5.873 Å, b = 6.555 Å, c = 9.852 Å, α = 88.4 °, β = 86.3 °, γ = 71.0 °
   Y: 1 B at 2.58 Å, 14 Mg at 3.13–3.78 Å
   Mg: 8 to 11 Mg at 2.80–3.52 Å, 0 to 1 B at 2.46–2.61 Å, 0 to 2 Y at 3.13–3.78 Å
   B: 6 Mg at 2.46–2.61 Å, 1 Y at 2.58 Å

2) P-6m2, 353.2 Å³ per formula unit, energy above the lowest 87 meV/atom; a = 6.388 Å, c = 9.996 Å
   Y: 12 Mg at 3.20–3.23 Å
   Mg: 10 to 12 Mg at 2.99–3.35 Å, 0 to 2 Y at 3.20–3.23 Å


# Crystal structures (±0.05 eV/atom)

Ba2YB2ClO6
Space group P2_1/m (No. 11), 24 atoms in the conventional cell
Cell: a = 6.403 Å, b = 5.277 Å, c = 11.226 Å, β = 96.16 °
Ba ×2 at 0.0927 0.2500 0.7066; neighbours 8 O at 2.72–3.37 Å, 2 Cl at 3.51 Å
Ba ×2 at 0.3409 0.2500 0.0740; neighbours 5 O at 2.61–2.97 Å, 4 Cl at 3.16–3.35 Å
Y ×2 at 0.3467 0.2500 0.4130; neighbours 7 O at 2.24–2.38 Å
B ×2 at 0.3750 0.7500 0.2250; neighbours 3 O at 1.37 Å
B ×2 at 0.7887 0.2500 0.4265; neighbours 3 O at 1.35–1.38 Å
Cl ×2 at 0.8496 0.2500 0.0860; neighbours 6 Ba at 3.16–3.51 Å
O ×4 at 0.2886 0.9730 0.2615; neighbours 1 B at 1.38 Å, 1 Y at 2.24 Å, 2 Ba at 2.61–2.77 Å
O ×4 at 0.6737 0.0294 0.4335; neighbours 1 B at 1.38 Å, 2 Y at 2.28–2.38 Å, 1 Ba at 2.72 Å
O ×2 at 0.9926 0.2500 0.4061; neighbours 1 B at 1.35 Å, 1 Y at 2.26 Å, 3 Ba at 2.95–3.37 Å
O ×2 at 0.5248 0.7500 0.1462; neighbours 1 B at 1.37 Å, 4 Ba at 2.70–2.97 Å
Volume 188.6 Å³ per formula unit, formation energy −3.305 eV/atom

---

KRe2O4F7
Space group P2/c (No. 13), 28 atoms in the conventional cell
Cell: a = 5.424 Å, b = 4.985 Å, c = 15.050 Å, β = 105.16 °
K ×2 at 0.5000 0.3240 0.2500; neighbours 10 F at 2.68–3.18 Å, 2 O at 2.92 Å
Re ×4 at 0.1259 0.7551 0.3892; neighbours 2 O at 1.68–1.69 Å, 4 F at 1.86–2.16 Å
O ×4 at 0.1357 0.4096 0.5978; neighbours 1 Re at 1.69 Å, 1 K at 2.92 Å
O ×4 at 0.7512 0.1154 0.5058; neighbours 1 Re at 1.68 Å
F ×4 at 0.3267 0.4459 0.4023; neighbours 1 Re at 1.87 Å, 1 K at 2.76 Å
F ×2 at 0.0000 0.6081 0.2500; neighbours 2 Re at 2.16 Å, 2 K at 3.06 Å
F ×4 at 0.0518 0.0586 0.1641; neighbours 1 Re at 1.86 Å, 1 K at 2.77 Å
F ×4 at 0.3823 0.8824 0.3321; neighbours 1 Re at 1.92 Å, 2 K at 2.68–3.18 Å
Volume 196.4 Å³ per formula unit, formation energy −2.177 eV/atom

---

NaY2In2PS5O24
Space group P1 (No. 1), 105 atoms in the conventional cell
Cell: a = 8.721 Å, b = 8.734 Å, c = 23.529 Å, α = 89.77 °, β = 89.85 °, γ = 60.38 °
Na: neighbours 6 O at 2.33–2.98 Å
Y: neighbours 6 O at 2.10–2.33 Å
In: neighbours 6 O at 2.01–2.19 Å
P: neighbours 4 O at 1.51–1.54 Å
S: neighbours 4 O at 1.45–1.48 Å
O: neighbours 0 to 1 S at 1.45–1.48 Å, 0 to 1 Y at 2.10–2.33 Å, 0 to 1 P at 1.51–1.54 Å, 0 to 1 Na at 2.33–2.98 Å, 0 to 1 In at 2.01–2.19 Å
Volume 519.4 Å³ per formula unit, formation energy −2.194 eV/atom

---

RbB2SbO6
Space group Pmn2_1 (No. 31), 20 atoms in the conventional cell
Cell: a = 7.331 Å, b = 3.811 Å, c = 9.327 Å
Rb ×2 at 0.5000 0.4359 0.8969; neighbours 10 O at 2.86–3.60 Å
B ×4 at 0.8297 0.0185 0.7098; neighbours 3 O at 1.35–1.39 Å
Sb ×2 at 0.5000 0.1319 0.4912; neighbours 6 O at 1.90–1.98 Å
O ×4 at 0.6931 0.1216 0.3431; neighbours 1 B at 1.36 Å, 1 Sb at 1.98 Å, 2 Rb at 2.86–3.13 Å
O ×2 at 0.5000 0.9530 0.1443; neighbours 2 B at 1.39 Å, 2 Rb at 2.95–3.03 Å
O ×2 at 0.5000 0.6311 0.4883; neighbours 2 Sb at 1.90 Å
O ×4 at 0.6845 0.1531 0.6404; neighbours 1 B at 1.35 Å, 1 Sb at 1.94 Å, 2 Rb at 2.95–3.60 Å
Volume 130.3 Å³ per formula unit, formation energy −2.284 eV/atom

---

HfB2Ge
Space group Imm2 (No. 44), 8 atoms in the conventional cell
Cell: a = 3.094 Å, b = 3.415 Å, c = 9.109 Å
Hf ×2 at 0.5000 0.5000 0.2312; neighbours 8 B at 2.48–3.06 Å, 4 Ge at 2.75–2.86 Å, 4 Hf at 3.09–3.42 Å
Ge ×2 at 0.0000 0.5000 0.4952; neighbours 6 B at 2.26–2.35 Å, 4 Hf at 2.75–2.86 Å
B ×2 at 0.5000 0.0000 0.4419; neighbours 2 B at 1.84 Å, 4 Ge at 2.35 Å, 4 Hf at 2.57–3.06 Å
B ×2 at 0.0000 0.0000 0.3321; neighbours 2 B at 1.84 Å, 2 Ge at 2.26 Å, 4 Hf at 2.48 Å
Volume 48.1 Å³ per formula unit, formation energy 0.027 eV/atom

---

WN2
Space group Pca2_1 (No. 29), 12 atoms in the conventional cell
Cell: a = 4.974 Å, b = 4.837 Å, c = 4.950 Å
W ×4 at 0.9335 0.2159 0.5532; neighbours 7 N at 1.84–2.25 Å
N ×4 at 0.7503 0.9256 0.7942; neighbours 4 W at 2.06–2.14 Å
N ×4 at 0.8593 0.4244 0.1527; neighbours 3 W at 1.84–2.25 Å
Volume 29.8 Å³ per formula unit, formation energy 0.002 eV/atom

---

CsXeF7
Space group P2_13 (No. 198), 36 atoms in the conventional cell
Cell: a = 8.398 Å
Cs ×4 at 0.8985 0.6015 0.3985; neighbours 15 F at 3.07–3.40 Å
Xe ×4 at 0.5966 0.9034 0.0966; neighbours 7 F at 1.93–2.09 Å
F ×12 at 0.1074 0.6990 0.1149; neighbours 1 Xe at 1.98 Å, 2 Cs at 3.07–3.38 Å
F ×12 at 0.1804 0.3469 0.4140; neighbours 1 Xe at 1.93 Å, 2 Cs at 3.19–3.40 Å
F ×4 at 0.5473 0.5473 0.5473; neighbours 1 Xe at 2.09 Å, 3 Cs at 3.24 Å
Volume 148.1 Å³ per formula unit, formation energy −1.120 eV/atom

---

Na3MnS2O8F2
Space group Pbcn (No. 60), 64 atoms in the conventional cell
Cell: a = 8.989 Å, b = 13.510 Å, c = 6.624 Å
Na ×8 at 0.1719 0.9009 0.5161; neighbours 6 O at 2.37–2.99 Å, 1 F at 2.38 Å
Na ×4 at 0.5000 0.0513 0.7500; neighbours 2 O at 2.28 Å, 4 F at 2.36–2.42 Å
Mn ×4 at 0.5000 0.7993 0.7500; neighbours 2 F at 1.86 Å, 4 O at 1.93–2.16 Å
S ×8 at 0.1919 0.8567 0.0021; neighbours 4 O at 1.45–1.51 Å
O ×8 at 0.9500 0.8032 0.4403; neighbours 1 S at 1.51 Å, 1 Mn at 1.93 Å, 1 Na at 2.44 Å
O ×8 at 0.2654 0.8933 0.1818; neighbours 1 S at 1.45 Å, 2 Na at 2.28–2.37 Å
O ×8 at 0.1456 0.9366 0.8688; neighbours 1 S at 1.46 Å, 3 Na at 2.40–2.99 Å
O ×8 at 0.2144 0.7152 0.3935; neighbours 1 S at 1.47 Å, 1 Mn at 2.16 Å, 1 Na at 2.66 Å
F ×8 at 0.4321 0.8990 0.5796; neighbours 1 Mn at 1.86 Å, 3 Na at 2.36–2.42 Å
Volume 201.1 Å³ per formula unit, formation energy −2.147 eV/atom


# Polymorphs of YFe3B4O12 (±7 meV/atom)

a) P3_121, 195.1 Å³ per formula unit, relative energy 0 meV/atom
   Y: 10 O at 2.31–3.15 Å
   Fe: 6 O at 1.96–2.06 Å
   B: 3 O at 1.36–1.38 Å
   O: 1 B at 1.36–1.38 Å, 1 to 2 Fe at 1.96–2.06 Å, 0 to 2 Y at 2.31–3.15 Å

b) R32, 196.1 Å³ per formula unit, relative energy 1 meV/atom
   Y: 12 O at 2.33–3.14 Å
   Fe: 6 O at 1.97–2.02 Å
   B: 3 O at 1.37 Å
   O: 1 B at 1.37 Å, 1 to 2 Fe at 1.97–2.02 Å, 0 to 2 Y at 2.33–3.14 Å


# Polymorphs of BaCo2YO5

A) Pmm2, 112.4 Å³ per formula unit, relative energy 0 meV/atom; a = 3.892 Å, b = 7.761 Å, c = 7.443 Å
   Ba: 12 O at 2.72–3.07 Å
   Y: 8 O at 2.37–2.43 Å
   Co: 5 O at 1.81–2.03 Å
   O: 2 Co at 1.81–2.03 Å, 0 to 2 Y at 2.37–2.43 Å, 2 to 4 Ba at 2.72–3.07 Å
B) P4/mmm, 111.8 Å³ per formula unit, relative energy 2 meV/atom; a = 3.877 Å, c = 7.436 Å
   Ba: 12 O at 2.74–3.02 Å
   Y: 8 O at 2.39 Å
   Co: 5 O at 1.92–1.98 Å
   O: 2 Co at 1.92–1.98 Å, 2 to 4 Ba at 2.74–3.02 Å, 0 to 2 Y at 2.39 Å


# Polymorphs of Ba3Y2O6 (±1.7 kcal/mol)

a) Pbam, 193.8 Å³ per formula unit, relative energy 10.4 kcal/mol
   Ba: 6 to 8 O at 2.56–3.47 Å
   Y: 6 O at 2.11–2.85 Å
   O: 1 to 4 Y at 2.11–2.85 Å, 2 to 4 Ba at 2.56–3.47 Å
b) I4/mmm, 202.5 Å³ per formula unit, relative energy 0.0 kcal/mol
   Ba: 8 to 9 O at 2.52–3.10 Å
   Y: 5 O at 2.12–2.21 Å
   O: 1 to 2 Y at 2.12–2.21 Å, 4 to 5 Ba at 2.52–3.10 Å


# Polymorphs of BaCoYMnO5 (±6 kJ/mol)

a) P4mm, 113.4 Å³ per formula unit, energy above the lowest 32.6 kJ/mol; a = 3.876 Å, c = 7.548 Å
   Ba (0.500, 0.500, 0.990): 12 O at 2.74–3.11 Å
   Y (0.500, 0.500, 0.509): 8 O at 2.34–2.44 Å
   Mn (0.000, 0.000, 0.266): 5 O at 1.97 Å
   Co (0.000, 0.000, 0.739): 5 O at 1.98–2.00 Å
   O (0.000, 0.000, 0.004): 1 Mn at 1.97 Å, 1 Co at 2.00 Å, 4 Ba at 2.74 Å
   O (0.500, 0.000, 0.684): 2 Co at 1.98 Å, 2 Y at 2.34 Å, 2 Ba at 3.01 Å
   O (0.500, 0.000, 0.312): 2 Mn at 1.97 Å, 2 Y at 2.44 Å, 2 Ba at 3.11 Å

b) P4/nmm, 113.6 Å³ per formula unit, energy above the lowest 0.0 kJ/mol; a = 5.485 Å, c = 7.553 Å; origin choice 2
   Ba (0.750, 0.250, 0.000): 12 O at 2.74–3.07 Å
   Y (0.750, 0.250, 0.500): 8 O at 2.39 Å
   Mn (0.750, 0.750, 0.728): 5 O at 1.92–2.02 Å
   Co (0.750, 0.750, 0.254): 5 O at 1.96–2.04 Å
   O (0.750, 0.750, 0.995): 1 Co at 1.96 Å, 1 Mn at 2.02 Å, 4 Ba at 2.74 Å
   O (0.007, 0.493, 0.315): 1 Mn at 1.92 Å, 1 Co at 2.04 Å, 2 Y at 2.39 Å, 2 Ba at 3.07 Å


# Polymorphs of BaY3F11 (±10 kJ/mol)

a) Pmma, 301.9 Å³ per formula unit, relative energy 147.7 kJ/mol
   Ba: 7 F at 2.40–3.14 Å
   Y: 6 F at 2.16–2.18 Å
   F: 0 to 2 Ba at 2.40–3.14 Å, 0 to 2 Y at 2.16–2.18 Å

b) P-1, 200.0 Å³ per formula unit, relative energy 0.0 kJ/mol
   Ba: 11 F at 2.58–3.13 Å
   Y: 8 to 9 F at 2.21–2.56 Å
   F: 2 to 3 Y at 2.21–2.56 Å, 0 to 2 Ba at 2.58–3.13 Å

c) P2_12_12_1, 331.1 Å³ per formula unit, relative energy 186.1 kJ/mol
   Ba: 5 F at 2.46–2.72 Å
   Y: 6 F at 2.13–2.24 Å
   F: 1 to 2 Y at 2.13–2.24 Å, 0 to 2 Ba at 2.46–2.72 Å